## Polymorphs of K2MnH8S2O12 (computed, from a machine-learned potential, ±4 kcal/mol)

A) P-1, 279.2 Å³ per formula unit, energy above the lowest 0.4 kcal/mol; a = 7.652 Å, b = 7.656 Å, c = 9.810 Å, α = 85.3 °, β = 87.2 °, γ = 77.3 °
   K: 10 O at 2.70–3.48 Å
   Mn: 6 O at 2.11–2.19 Å
   H: 1 O at 0.97 Å
   S: 4 O at 1.46–1.48 Å
   O: 0 to 1 S at 1.46–1.48 Å, 1 to 2 K at 2.70–3.48 Å, 0 to 2 H at 0.97 Å, 0 to 1 Mn at 2.11–2.19 Å
B) P2_1/c, 278.8 Å³ per formula unit, energy above the lowest 0.0 kcal/mol; a = 9.850 Å, b = 9.496 Å, c = 11.966 Å, β = 94.9 °
   K: 9 to 10 O at 2.67–3.42 Å
   Mn: 6 O at 2.11–2.19 Å
   H: 1 O at 0.98 Å
   S: 4 O at 1.46–1.48 Å
   O: 0 to 1 S at 1.46–1.48 Å, 1 to 2 K at 2.67–3.42 Å, 0 to 1 Mn at 2.11–2.19 Å, 0 to 2 H at 0.98 Å
C) C2/c, 279.4 Å³ per formula unit, energy above the lowest 0.1 kcal/mol; a = 22.151 Å, b = 9.480 Å, c = 12.033 Å, β = 117.8 °
   K: 9 to 10 O at 2.68–3.30 Å
   Mn: 6 O at 2.11–2.19 Å
   H: 1 O at 0.98 Å
   S: 4 O at 1.46–1.48 Å
   O: 0 to 1 S at 1.46–1.48 Å, 1 to 2 K at 2.68–3.30 Å, 0 to 1 Mn at 2.11–2.19 Å, 0 to 2 H at 0.98 Å

* * *

## Polymorphs of K2Mo2P2O11 (±7 meV/atom)

1) P2_1, 238.8 Å³ per formula unit, relative energy 10 meV/atom
   K: 7 to 11 O at 2.65–3.50 Å
   Mo: 6 O at 1.69–2.17 Å
   P: 4 O at 1.53–1.55 Å
   O: 1 to 2 Mo at 1.69–2.17 Å, 0 to 3 K at 2.65–3.50 Å, 0 to 1 P at 1.53–1.55 Å

2) Pbcn, 222.8 Å³ per formula unit, relative energy 0 meV/atom
   K: 12 O at 2.61–3.51 Å
   Mo: 6 O at 1.69–2.18 Å, 1 Mo at 2.55 Å
   P: 4 O at 1.50–1.60 Å
   O: 0 to 2 Mo at 1.69–2.18 Å, 2 to 3 K at 2.61–3.51 Å, 0 to 2 P at 1.50–1.60 Å

* * *

## Polymorphs of K2MoO2F5 (±6 kJ/mol)

a) C2/m, 178.6 Å³ per formula unit, relative energy 13.1 kJ/mol; a = 8.836 Å, b = 8.743 Å, c = 9.261 Å, β = 93.2 °
   K: 5 to 12 F at 2.55–3.34 Å, 0 to 3 O at 2.98–3.02 Å
   Mo: 1 O at 1.68 Å, 5 F at 1.96–2.04 Å
   O: 0 to 1 Mo at 1.68 Å, 1 to 2 K at 2.98–3.02 Å, 0 to 1 O at 1.20 Å
   F: 1 Mo at 1.96–2.04 Å, 3 to 5 K at 2.55–3.34 Å

b) C2, 174.5 Å³ per formula unit, relative energy 0.0 kJ/mol; a = 8.758 Å, b = 8.802 Å, c = 9.054 Å, β = 90.1 °
   K: 5 to 12 F at 2.56–3.39 Å, 0 to 2 O at 2.77–3.14 Å
   Mo: 1 O at 1.68 Å, 5 F at 1.96–2.03 Å
   O: 0 to 1 Mo at 1.68 Å, 1 K at 2.77–3.14 Å, 0 to 1 O at 1.22 Å
   F: 1 Mo at 1.96–2.03 Å, 3 to 5 K at 2.56–3.39 Å